# MgCo2Mo2O8 polymorphs (computed, ±2 kcal/mol)

1) P1, 145.6 Å³ per formula unit, relative energy 4.3 kcal/mol; a = 4.961 Å, b = 5.084 Å, c = 5.863 Å, α = 81.2 °, β = 87.8 °, γ = 85.2 °
   Mg: 6 O at 1.98–2.14 Å
   Co: 5 O at 1.98–2.21 Å
   Mo: 6 O at 1.77–2.19 Å, 1 Mo at 2.60 Å
   O: 1 to 2 Mo at 1.77–2.19 Å, 0 to 1 Mg at 1.98–2.14 Å, 1 to 2 Co at 1.98–2.21 Å
2) P2, 139.1 Å³ per formula unit, relative energy 28.5 kcal/mol; a = 4.826 Å, b = 5.752 Å, c = 5.012 Å, β = 91.3 °
   Mg: 6 O at 1.98–2.12 Å
   Co: 6 O at 1.98–2.28 Å
   Mo: 6 O at 1.82–2.18 Å
   O: 1 to 2 Mo at 1.82–2.18 Å, 1 to 2 Co at 1.98–2.28 Å, 0 to 1 Mg at 1.98–2.12 Å
3) P1, 155.5 Å³ per formula unit, relative energy 0.0 kcal/mol; a = 5.175 Å, b = 5.554 Å, c = 5.723 Å, α = 86.0 °, β = 71.7 °, γ = 85.3 °
   Mg: 5 O at 1.94–2.08 Å
   Co: 5 to 6 O at 1.94–2.13 Å
   Mo: 6 O at 1.76–2.17 Å
   O: 1 to 2 Mo at 1.76–2.17 Å, 1 to 2 Co at 1.94–2.13 Å, 0 to 1 Mg at 1.94–2.08 Å